## Lowest-energy products of mixtures of solids, 0 K (computed)

3 Rb2O + 2 Ce -> 6 Rb + Ce2O3   -8.69 ± 0.2 eV
4 GaF3 + 7 Cr -> 6 CrF2 + CrGa4   -2.18 ± 0.5 eV
EuI2 + Zn: no products of lower energy found

## RbGO2, G = Sc, Y and La, space group R-3m (No. 166) (±0.03 eV per atom)

compound  a (Å)  c (Å)   volume per formula unit (Å³)  G–O distance (Å)  energy of formation (eV per formula unit)
RbScO2    3.238  19.109  57.8                          2.16              -12.19
RbYO2     3.468  19.391  67.3                          2.30              -12.25
RbLaO2    3.722  19.478  77.9                          2.46              -11.48

## Lowest-energy products of mixtures of solids, 0 K

4 Rb2O + 2 CdO ⟶ Rb2CdO2 + Rb6CdO4   -34 ± 6 kcal/mol
PbBr2 + Cu: no products of lower energy found
AsF3 + Ir: no products of lower energy found
AsBr3 + FeBr2: no products of lower energy found
Y2S3 + Pm2S3: no products of lower energy found
SiI4 + 2 Zn ⟶ Si + 2 ZnI2   -54 ± 3 kcal/mol
Li2Te + Ti: no products of lower energy found
ZnS + Ru: no products of lower energy found
3 ZnS + 2 Np ⟶ 3 Zn + Np2S3   -91 ± 16 kcal/mol
SmBr3 + Sn: no products of lower energy found